Crystal structure (computed, ±3 kJ/mol per atom)

Sb2P5O16
Space group Pc (No. 7), 46 atoms in the conventional cell
Cell: a = 7.193 Å, b = 10.543 Å, c = 10.380 Å, β = 111.06 °
Sb ×2 at 0.0712 0.8782 0.8768; neighbours 6 O at 2.03–2.20 Å
Sb ×2 at 0.6047 0.3657 0.9773; neighbours 4 O at 2.07–2.43 Å
P ×2 at 0.3939 0.6672 0.8811; neighbours 4 O at 1.47–1.60 Å
P ×2 at 0.4686 0.1960 0.6295; neighbours 4 O at 1.46–1.59 Å
P ×2 at 0.4894 0.9576 0.5137; neighbours 4 O at 1.46–1.60 Å
P ×2 at 0.7433 0.6073 0.8179; neighbours 4 O at 1.50–1.62 Å
P ×2 at 0.8830 0.8967 0.5335; neighbours 4 O at 1.51–1.61 Å
O ×2 at 0.2145 0.7482 0.8020; neighbours 1 P at 1.52 Å, 1 Sb at 2.03 Å
O ×2 at 0.3195 0.9844 0.8956; neighbours 1 P at 1.51 Å, 1 Sb at 2.06 Å
O ×2 at 0.3579 0.5416 0.9288; neighbours 1 P at 1.47 Å
O ×2 at 0.2419 0.1904 0.5730; neighbours 1 P at 1.52 Å, 1 Sb at 2.09 Å
O ×2 at 0.5213 0.6616 0.7869; neighbours 2 P at 1.56–1.62 Å
O ×2 at 0.5664 0.2618 0.7601; neighbours 1 P at 1.46 Å, 1 Sb at 2.43 Å
O ×2 at 0.4744 0.8296 0.5639; neighbours 1 P at 1.46 Å
O ×2 at 0.6727 0.0324 0.9631; neighbours 2 P at 1.59–1.61 Å
O ×2 at 0.5474 0.0545 0.6404; neighbours 2 P at 1.59 Å
O ×2 at 0.5338 0.2505 0.5091; neighbours 2 P at 1.59 Å
O ×2 at 0.7718 0.4973 0.9182; neighbours 1 P at 1.52 Å, 1 Sb at 2.07 Å
O ×2 at 0.7384 0.5647 0.6771; neighbours 1 P at 1.52 Å, 1 Sb at 2.08 Å
O ×2 at 0.8842 0.7144 0.8813; neighbours 1 P at 1.50 Å, 1 Sb at 2.20 Å
O ×2 at 0.0050 0.0599 0.9503; neighbours 1 P at 1.51 Å, 1 Sb at 2.18 Å
O ×2 at 0.8517 0.7551 0.5305; neighbours 1 P at 1.51 Å, 1 Sb at 2.09 Å
O ×2 at 0.9639 0.9489 0.6811; neighbours 1 P at 1.53 Å, 1 Sb at 2.04 Å
Volume 367.3 Å³ per formula unit, formation energy -4691 kJ/mol

---

Crystal structures (±0.03 eV/atom)

SbP4O12
Space group P1 (No. 1), 34 atoms in the conventional cell
Cell: a = 6.986 Å, b = 7.587 Å, c = 9.857 Å, α = 93.02 °, β = 108.75 °, γ = 112.18 °
Sb ×1 at 0.9895 0.4722 0.9925; neighbours 6 O at 1.93–1.96 Å
Sb ×1 at 0.9666 0.0042 0.5193; neighbours 6 O at 2.20–2.42 Å
P ×1 at 0.9834 0.3567 0.3148; neighbours 4 O at 1.49–1.56 Å
P ×1 at 0.2865 0.7439 0.5072; neighbours 4 O at 1.45–1.64 Å
P ×1 at 0.6960 0.7217 0.9460; neighbours 4 O at 1.44–1.61 Å
P ×1 at 0.4682 0.3062 0.8090; neighbours 4 O at 1.47–1.57 Å
P ×1 at 0.5094 0.6540 0.1752; neighbours 4 O at 1.45–1.58 Å
P ×1 at 0.2896 0.2328 0.0420; neighbours 4 O at 1.44–1.61 Å
P ×1 at 0.7240 0.3260 0.4973; neighbours 4 O at 1.44–1.64 Å
P ×1 at 0.0538 0.6735 0.7058; neighbours 4 O at 1.47–1.57 Å
O ×1 at 0.0973 0.5926 0.8462; neighbours 1 P at 1.53 Å, 1 Sb at 1.95 Å
O ×1 at 0.0946 0.2807 0.9533; neighbours 1 P at 1.55 Å, 1 Sb at 1.93 Å
O ×1 at 0.2217 0.6483 0.6408; neighbours 2 P at 1.57–1.64 Å
O ×1 at 0.1269 0.8336 0.4464; neighbours 1 P at 1.50 Å, 1 Sb at 2.23 Å
O ×1 at 0.2034 0.5419 0.3927; neighbours 2 P at 1.56–1.64 Å
O ×1 at 0.0067 0.1756 0.3495; neighbours 1 P at 1.49 Å, 1 Sb at 2.20 Å
O ×1 at 0.5253 0.8446 0.5498; neighbours 1 P at 1.45 Å
O ×1 at 0.3052 0.2160 0.6602; neighbours 1 P at 1.47 Å, 1 Sb at 2.21 Å
O ×1 at 0.3956 0.2006 0.9276; neighbours 2 P at 1.56–1.59 Å
O ×1 at 0.2754 0.6460 0.1386; neighbours 1 P at 1.53 Å, 1 Sb at 1.94 Å
O ×1 at 0.4963 0.5198 0.8465; neighbours 2 P at 1.57–1.61 Å
O ×1 at 0.7467 0.8754 0.8665; neighbours 1 P at 1.44 Å
O ×1 at 0.2515 0.0784 0.1221; neighbours 1 P at 1.44 Å
O ×1 at 0.4816 0.4397 0.1365; neighbours 2 P at 1.57–1.61 Å
O ×1 at 0.7006 0.3121 0.8378; neighbours 1 P at 1.54 Å, 1 Sb at 1.96 Å
O ×1 at 0.5948 0.7627 0.0598; neighbours 2 P at 1.58 Å
O ×1 at 0.6640 0.7477 0.3233; neighbours 1 P at 1.45 Å, 1 Sb at 2.42 Å
O ×1 at 0.4844 0.2356 0.4444; neighbours 1 P at 1.44 Å
O ×1 at 0.0772 0.8750 0.7286; neighbours 1 P at 1.47 Å, 1 Sb at 2.36 Å
O ×1 at 0.8137 0.5414 0.5943; neighbours 2 P at 1.57–1.63 Å
O ×1 at 0.8789 0.2439 0.5836; neighbours 1 P at 1.50 Å, 1 Sb at 2.25 Å
O ×1 at 0.8035 0.3881 0.3603; neighbours 2 P at 1.55–1.64 Å
O ×1 at 0.8790 0.6592 0.0337; neighbours 1 P at 1.55 Å, 1 Sb at 1.93 Å
O ×1 at 0.9086 0.3498 0.1485; neighbours 1 P at 1.54 Å, 1 Sb at 1.96 Å
Volume 224.5 Å³ per formula unit, formation energy −2.151 eV/atom

---

SbP4O12
Space group P2_1 (No. 4), 68 atoms in the conventional cell
Cell: a = 7.233 Å, b = 18.876 Å, c = 7.266 Å, β = 101.29 °
Sb ×2 at 0.5936 0.6695 0.9389; neighbours 5 O at 1.99–2.46 Å
Sb ×2 at 0.9678 0.3909 0.5658; neighbours 6 O at 1.93–1.96 Å
P ×2 at 0.2461 0.3399 0.9457; neighbours 4 O at 1.47–1.58 Å
P ×2 at 0.3450 0.4695 0.7676; neighbours 4 O at 1.44–1.61 Å
P ×2 at 0.0352 0.1414 0.7265; neighbours 4 O at 1.45–1.61 Å
P ×2 at 0.2333 0.0065 0.7224; neighbours 4 O at 1.45–1.60 Å
P ×2 at 0.6784 0.1879 0.7707; neighbours 4 O at 1.45–1.63 Å
P ×2 at 0.3919 0.7859 0.5531; neighbours 4 O at 1.45–1.62 Å
P ×2 at 0.7830 0.7971 0.6807; neighbours 4 O at 1.46–1.61 Å
P ×2 at 0.6892 0.5117 0.6483; neighbours 4 O at 1.45–1.59 Å
O ×2 at 0.1478 0.1445 0.9268; neighbours 1 P at 1.52 Å, 1 Sb at 1.99 Å
O ×2 at 0.3449 0.2728 0.9262; neighbours 1 P at 1.47 Å, 1 Sb at 2.19 Å
O ×2 at 0.0570 0.3473 0.8109; neighbours 1 P at 1.52 Å, 1 Sb at 1.95 Å
O ×2 at 0.3666 0.4067 0.9196; neighbours 2 P at 1.57–1.61 Å
O ×2 at 0.3057 0.5387 0.8356; neighbours 1 P at 1.44 Å
O ×2 at 0.3337 0.0129 0.9144; neighbours 1 P at 1.45 Å
O ×2 at 0.3788 0.7773 0.7490; neighbours 1 P at 1.45 Å
O ×2 at 0.7910 0.8525 0.8501; neighbours 2 P at 1.58–1.61 Å
O ×2 at 0.5026 0.1505 0.8048; neighbours 1 P at 1.52 Å, 1 Sb at 2.14 Å
O ×2 at 0.7644 0.2436 0.8968; neighbours 1 P at 1.45 Å
O ×2 at 0.2077 0.4396 0.5937; neighbours 1 P at 1.55 Å, 1 Sb at 1.94 Å
O ×2 at 0.6908 0.5828 0.7241; neighbours 1 P at 1.45 Å, 1 Sb at 2.46 Å
O ×2 at 0.8224 0.1259 0.7446; neighbours 2 P at 1.60 Å
O ×2 at 0.0523 0.1984 0.5973; neighbours 1 P at 1.45 Å
O ×2 at 0.1243 0.9361 0.6742; neighbours 1 P at 1.55 Å, 1 Sb at 1.94 Å
O ×2 at 0.7821 0.7247 0.7521; neighbours 1 P at 1.46 Å, 1 Sb at 2.35 Å
O ×2 at 0.0818 0.0650 0.6484; neighbours 2 P at 1.57–1.61 Å
O ×2 at 0.8744 0.4696 0.6977; neighbours 1 P at 1.54 Å, 1 Sb at 1.96 Å
O ×2 at 0.5387 0.4597 0.7025; neighbours 2 P at 1.57 Å
O ×2 at 0.2632 0.8403 0.4336; neighbours 1 P at 1.54 Å, 1 Sb at 1.93 Å
O ×2 at 0.5967 0.8172 0.5364; neighbours 2 P at 1.58–1.62 Å
O ×2 at 0.3698 0.0101 0.5742; neighbours 2 P at 1.59 Å
O ×2 at 0.0580 0.3190 0.4146; neighbours 1 P at 1.51 Å, 1 Sb at 1.94 Å
O ×2 at 0.3809 0.7145 0.4457; neighbours 2 P at 1.55–1.63 Å
Volume 243.2 Å³ per formula unit, formation energy −2.175 eV/atom

---

SbP5O15
Space group P2_1/m (No. 11), 42 atoms in the conventional cell
Cell: a = 5.224 Å, b = 13.620 Å, c = 7.785 Å, β = 101.99 °
Sb ×2 at 0.5000 0.0000 0.0000; neighbours 6 O at 1.91–1.97 Å
P ×4 at 0.3223 0.5824 0.3341; neighbours 4 O at 1.44–1.67 Å
P ×4 at 0.0096 0.6418 0.9898; neighbours 4 O at 1.50–1.56 Å
P ×2 at 0.6841 0.2500 0.4351; neighbours 4 O at 1.46–1.67 Å
O ×4 at 0.4617 0.0624 0.7767; neighbours 1 P at 1.58 Å, 1 Sb at 1.91 Å
O ×4 at 0.2634 0.3987 0.0583; neighbours 1 P at 1.50 Å, 1 Sb at 1.97 Å
O ×4 at 0.8026 0.4156 0.0963; neighbours 1 P at 1.52 Å, 1 Sb at 1.97 Å
O ×4 at 0.8013 0.5031 0.6102; neighbours 1 P at 1.44 Å
O ×4 at 0.4467 0.6614 0.4628; neighbours 2 P at 1.52–1.67 Å
O ×2 at 0.9996 0.7500 0.9225; neighbours 2 P at 1.56 Å
O ×2 at 0.5447 0.2500 0.2523; neighbours 1 P at 1.46 Å
O ×2 at 0.0329 0.7500 0.5012; neighbours 1 P at 1.46 Å
O ×4 at 0.1080 0.6467 0.1888; neighbours 2 P at 1.53–1.67 Å
Volume 270.9 Å³ per formula unit, formation energy −2.089 eV/atom

---

Sb3PO7
Space group P1 (No. 1), 66 atoms in the conventional cell
Cell: a = 9.492 Å, b = 9.790 Å, c = 12.363 Å, α = 73.97 °, β = 75.84 °, γ = 89.93 °
Sb: neighbours 3 to 4 O at 1.94–2.45 Å
P: neighbours 4 O at 1.48–1.57 Å
O: neighbours 0 to 1 P at 1.48–1.57 Å, 0 to 3 Sb at 1.94–2.45 Å
Volume 178.0 Å³ per formula unit, formation energy −1.748 eV/atom

---

Sb2P2O9
Space group Pna2_1 (No. 33), 52 atoms in the conventional cell
Cell: a = 14.799 Å, b = 8.731 Å, c = 6.411 Å
Sb ×4 at 0.3802 0.3810 0.7630; neighbours 6 O at 1.90–1.99 Å, 1 P at 2.65 Å
Sb ×4 at 0.4615 0.0493 0.0095; neighbours 3 O at 1.95–2.04 Å
P ×4 at 0.4393 0.3722 0.2543; neighbours 4 O at 1.52–1.54 Å
P ×4 at 0.2110 0.4780 0.7463; neighbours 4 O at 1.48–1.59 Å, 1 Sb at 2.65 Å
O ×4 at 0.8614 0.5070 0.4044; neighbours 1 P at 1.48 Å
O ×4 at 0.6731 0.9703 0.5297; neighbours 1 P at 1.56 Å, 1 Sb at 2.00 Å
O ×4 at 0.9883 0.2810 0.2187; neighbours 1 P at 1.54 Å, 1 Sb at 2.04 Å
O ×4 at 0.4457 0.1947 0.7816; neighbours 2 Sb at 1.90–1.95 Å
O ×4 at 0.2540 0.3116 0.7369; neighbours 1 P at 1.59 Å, 1 Sb at 1.97 Å
O ×4 at 0.8733 0.1032 0.0723; neighbours 1 P at 1.54 Å, 1 Sb at 1.99 Å
O ×4 at 0.6154 0.6269 0.9547; neighbours 1 P at 1.52 Å, 1 Sb at 1.98 Å
O ×4 at 0.4921 0.4981 0.7633; neighbours 1 P at 1.52 Å, 1 Sb at 1.95 Å
O ×4 at 0.1961 0.0668 0.2685; neighbours 1 P at 1.59 Å, 1 Sb at 1.98 Å
Volume 207.1 Å³ per formula unit, formation energy −1.939 eV/atom

---

SbP4O12
Space group P2_1/c (No. 14), 68 atoms in the conventional cell
Cell: a = 7.227 Å, b = 12.794 Å, c = 11.356 Å, β = 126.26 °
Sb ×4 at 0.9036 0.7255 0.4768; neighbours 6 O at 2.04–2.23 Å
P ×4 at 0.8344 0.3845 0.2047; neighbours 4 O at 1.46–1.60 Å
P ×4 at 0.0615 0.1053 0.2792; neighbours 4 O at 1.49–1.58 Å
P ×4 at 0.4812 0.0850 0.7512; neighbours 4 O at 1.45–1.62 Å
P ×4 at 0.3656 0.6313 0.2628; neighbours 4 O at 1.49–1.58 Å
O ×4 at 0.1555 0.7987 0.3756; neighbours 1 P at 1.46 Å
O ×4 at 0.8621 0.0063 0.6478; neighbours 2 P at 1.58–1.60 Å
O ×4 at 0.6250 0.0306 0.3117; neighbours 2 P at 1.56–1.62 Å
O ×4 at 0.2069 0.9015 0.8097; neighbours 2 P at 1.57 Å
O ×4 at 0.4168 0.8963 0.3387; neighbours 2 P at 1.58 Å
O ×4 at 0.1337 0.1163 0.1807; neighbours 1 P at 1.49 Å, 1 Sb at 2.16 Å
O ×4 at 0.9942 0.8883 0.1295; neighbours 1 P at 1.52 Å, 1 Sb at 2.05 Å
O ×4 at 0.1640 0.3179 0.9023; neighbours 1 P at 1.50 Å, 1 Sb at 2.08 Å
O ×4 at 0.7467 0.2148 0.3500; neighbours 1 P at 1.49 Å, 1 Sb at 2.23 Å
O ×4 at 0.2728 0.3436 0.1801; neighbours 1 P at 1.52 Å, 1 Sb at 2.10 Å
O ×4 at 0.4075 0.3388 0.5995; neighbours 1 P at 1.50 Å, 1 Sb at 2.04 Å
O ×4 at 0.6475 0.0835 0.9087; neighbours 1 P at 1.45 Å
Volume 211.7 Å³ per formula unit, formation energy −2.118 eV/atom